# Crystal structures of B9C (calculated, ±7 meV/atom)

a) P1, 74.3 Å³ per formula unit, relative energy 0 meV/atom; a = 4.272 Å, b = 4.845 Å, c = 7.410 Å, α = 84.7 °, β = 80.5 °, γ = 79.8 °
   B: 2 to 6 B at 1.65–2.01 Å, 0 to 1 C at 1.48–1.63 Å
   C: 3 to 4 B at 1.48–1.63 Å

b) I4/mmm, 1011.3 Å³ per formula unit, relative energy 2256 meV/atom; a = 15.211 Å, c = 8.742 Å
   B: 0 to 3 B at 1.60–1.62 Å

* * *

# Crystal structures of CoB10C13H23 (±30 kJ/mol)

A) P-1, 406.0 Å³ per formula unit, relative energy 11.4 kJ/mol; a = 7.962 Å, b = 8.986 Å, c = 11.852 Å, α = 98.5 °, β = 96.4 °, γ = 101.8 °
   Co: 7 C at 2.02–2.22 Å, 2 B at 2.09–2.14 Å
   B: 1 H at 1.18 Å, 0 to 2 C at 1.53–1.77 Å, 1 to 5 B at 1.72–1.96 Å, 0 to 1 Co at 2.09–2.14 Å
   H: 0 to 1 B at 1.18 Å, 0 to 1 C at 1.08 Å
   C: 1 to 3 C at 1.37–1.53 Å, 0 to 4 B at 1.53–1.77 Å, 0 to 1 Co at 2.02–2.22 Å, 0 to 3 H at 1.08 Å
B) P2_1/c, 407.8 Å³ per formula unit, relative energy 0.0 kJ/mol; a = 10.074 Å, b = 10.046 Å, c = 16.514 Å, β = 102.6 °
   Co: 6 C at 2.04–2.14 Å, 1 B at 2.18 Å
   B: 1 H at 1.18 Å, 0 to 1 C at 1.54–1.75 Å, 3 to 5 B at 1.73–2.02 Å, 0 to 1 Co at 2.18 Å
   H: 0 to 1 B at 1.18 Å, 0 to 1 C at 1.08 Å
   C: 1 to 3 C at 1.37–1.52 Å, 0 to 5 B at 1.54–1.75 Å, 0 to 1 Co at 2.04–2.14 Å, 0 to 3 H at 1.08 Å

* * *

# Crystal structures of Mg14BC (±10 kJ/mol)

a) Amm2, 331.2 Å³ per formula unit, energy above the lowest 193.1 kJ/mol; a = 9.351 Å, b = 6.654 Å, c = 10.646 Å
   Mg: 8 to 11 Mg at 2.88–3.48 Å, 0 to 1 C at 2.25–2.33 Å, 0 to 1 B at 2.34–2.58 Å
   B: 8 Mg at 2.34–2.58 Å
   C: 6 Mg at 2.25–2.33 Å
b) C2, 329.3 Å³ per formula unit, energy above the lowest 0.0 kJ/mol; a = 5.609 Å, b = 22.429 Å, c = 5.601 Å, β = 110.8 °
   Mg: 0 to 1 B at 2.29 Å, 12 Mg at 3.08–3.37 Å, 0 to 1 C at 2.19–2.22 Å
   B: 6 Mg at 2.29 Å
   C: 6 Mg at 2.19–2.22 Å